## Relaxed crystal structures (calculated, ±0.03 eV per atom)

Sc2CrReO6
Space group P-1 (No. 2), 10 atoms in the conventional cell
Cell: a = 5.240 Å, b = 5.261 Å, c = 5.453 Å, α = 62.17 °, β = 63.25 °, γ = 61.64 °
Sc ×2 at 0.2946 0.2870 0.1138
Cr ×1 at 0.5000 0.5000 0.5000
Re ×1 at 0.0000 0.0000 0.0000
O ×2 at 0.8649 0.2924 0.2322
O ×2 at 0.7170 0.3847 0.7747
O ×2 at 0.6130 0.8702 0.2348
Volume 111.8 Å³ per formula unit, formation energy -26.58 eV per formula unit

Ba10Cu15Y5O34
Space group P1 (No. 1), 64 atoms in the conventional cell
Cell: a = 8.306 Å, b = 8.859 Å, c = 12.940 Å, α = 73.76 °, β = 81.88 °, γ = 84.92 °
Ba: neighbours 9 to 10 O at 2.64–3.57 Å
Y: neighbours 5 to 6 O at 2.13–2.40 Å
Cu: neighbours 3 to 5 O at 1.76–2.37 Å
O: neighbours 1 to 2 Cu at 1.76–2.37 Å, 0 to 4 Ba at 2.64–3.57 Å, 0 to 2 Y at 2.13–2.40 Å
Volume 903.8 Å³ per formula unit, formation energy -126.38 eV per formula unit